# Polymorphs of Rb4Sb2O5 (computed, ±1.7 kcal/mol)

1) Pnma, 249.6 Å³ per formula unit, energy above the lowest 0.0 kcal/mol; a = 18.868 Å, b = 6.541 Å, c = 8.090 Å
   Rb: 5 to 7 O at 2.78–3.36 Å
   Sb: 3 O at 1.91–2.01 Å
   O: 1 to 2 Sb at 1.91–2.01 Å, 4 to 5 Rb at 2.78–3.36 Å

2) Amm2, 247.3 Å³ per formula unit, energy above the lowest 35.2 kcal/mol; a = 6.551 Å, b = 3.934 Å, c = 19.198 Å
   Rb: 5 to 7 O at 2.77–3.55 Å
   Sb: 2 to 4 O at 1.91–2.08 Å
   O: 1 to 2 Sb at 1.91–2.08 Å, 4 to 5 Rb at 2.77–3.55 Å


# Polymorphs of Rb4SiO4 (±1.4 kcal/mol)

1) P-1, 176.0 Å³ per formula unit, energy above the lowest 0.4 kcal/mol; a = 6.679 Å, b = 6.760 Å, c = 9.206 Å, α = 82.9 °, β = 74.1 °, γ = 61.7 °
   Rb: 5 to 6 O at 2.67–3.45 Å
   Si: 4 O at 1.65 Å
   O: 1 Si at 1.65 Å, 5 to 6 Rb at 2.67–3.45 Å
2) P2_1/c, 173.5 Å³ per formula unit, energy above the lowest 0.0 kcal/mol; a = 10.869 Å, b = 6.548 Å, c = 10.594 Å, β = 113.0 °
   Rb: 5 to 7 O at 2.68–3.72 Å
   Si: 4 O at 1.64–1.66 Å
   O: 1 Si at 1.64–1.66 Å, 6 Rb at 2.68–3.72 Å


# Polymorphs of Rb4SnO3 (±7 meV/atom)

1) Pbca, 190.2 Å³ per formula unit, relative energy 0 meV/atom; a = 6.667 Å, b = 11.559 Å, c = 19.748 Å
   Rb (0.533, 0.611, 0.704): 3 O at 2.81–3.03 Å
   Rb (0.623, 0.323, 0.660): 3 O at 2.75–2.86 Å
   Rb (0.722, 0.690, 0.944): 5 O at 2.78–3.47 Å
   Rb (0.737, 0.558, 0.538): 6 O at 2.81–3.69 Å
   Sn (0.607, 0.430, 0.853): 3 O at 2.04 Å
   O (0.536, 0.087, 0.656): 1 Sn at 2.05 Å, 5 Rb at 2.80–3.03 Å
   O (0.545, 0.853, 0.569): 1 Sn at 2.05 Å, 6 Rb at 2.78–3.69 Å
   O (0.635, 0.977, 0.901): 1 Sn at 2.04 Å, 6 Rb at 2.75–3.47 Å

2) Cc, 198.7 Å³ per formula unit, relative energy 8 meV/atom; a = 6.588 Å, b = 19.161 Å, c = 6.916 Å, β = 114.5 °
   Rb (0.064, 0.340, 0.191): 3 O at 2.72–2.81 Å
   Rb (0.513, 0.028, 0.279): 5 O at 2.76–3.10 Å
   Rb (0.511, 0.450, 0.257): 5 O at 2.77–3.17 Å
   Rb (0.445, 0.210, 0.119): 3 O at 2.74–3.46 Å
   Sn (0.985, 0.138, 0.279): 3 O at 2.03–2.05 Å
   O (0.760, 0.075, 0.055): 1 Sn at 2.04 Å, 6 Rb at 2.76–3.46 Å
   O (0.808, 0.159, 0.456): 1 Sn at 2.05 Å, 5 Rb at 2.72–3.10 Å
   O (0.219, 0.070, 0.471): 1 Sn at 2.03 Å, 5 Rb at 2.75–2.90 Å